## Relaxed crystal structures (computed, from a machine-learned potential, ±3 kJ/mol per atom)

### LiCoSiO4
Space group Cmcm (No. 63), 28 atoms in the conventional cell
Cell: a = 5.430 Å, b = 7.999 Å, c = 6.148 Å
Li ×4 at 0.0000 0.8284 0.7500; neighbours 4 O at 1.92–2.05 Å
Co ×4 at 0.5000 0.0000 0.0000; neighbours 6 O at 1.87–2.10 Å
Si ×4 at 0.0000 0.8483 0.2500; neighbours 4 O at 1.62–1.64 Å
O ×8 at 0.7602 0.0263 0.7500; neighbours 1 Si at 1.64 Å, 1 Li at 2.05 Å, 2 Co at 2.10 Å
O ×8 at 0.0000 0.7316 0.0354; neighbours 1 Si at 1.62 Å, 1 Co at 1.87 Å, 1 Li at 1.92 Å
Volume 66.8 Å³ per formula unit, formation energy -1520 kJ/mol

### Li2CoSi4O10
Space group P2_12_12_1 (No. 19), 68 atoms in the conventional cell
Cell: a = 6.830 Å, b = 9.392 Å, c = 14.121 Å
Li ×4 at 0.6812 0.6044 0.3086; neighbours 3 O at 1.90–1.98 Å
Li ×4 at 0.9628 0.5741 0.0096; neighbours 4 O at 1.86–2.18 Å
Co ×4 at 0.9773 0.6661 0.8249; neighbours 4 O at 1.94–2.06 Å
Si ×4 at 0.4815 0.5815 0.0606; neighbours 4 O at 1.58–1.64 Å
Si ×4 at 0.2505 0.5776 0.3942; neighbours 4 O at 1.60–1.63 Å
Si ×4 at 0.2888 0.5530 0.7073; neighbours 4 O at 1.60–1.63 Å
Si ×4 at 0.7002 0.6005 0.6428; neighbours 4 O at 1.58–1.65 Å
O ×4 at 0.1304 0.5320 0.2995; neighbours 2 Si at 1.62 Å
O ×4 at 0.1251 0.4462 0.6623; neighbours 2 Si at 1.63 Å
O ×4 at 0.0261 0.4735 0.8899; neighbours 1 Si at 1.60 Å, 2 Li at 1.96–1.99 Å, 1 Co at 2.06 Å
O ×4 at 0.7958 0.4829 0.5696; neighbours 2 Si at 1.64 Å, 1 Li at 2.03 Å
O ×4 at 0.1370 0.5056 0.4821; neighbours 2 Si at 1.60 Å
O ×4 at 0.4675 0.5609 0.6308; neighbours 2 Si at 1.63 Å, 1 Li at 2.18 Å
O ×4 at 0.7710 0.5832 0.7487; neighbours 1 Si at 1.58 Å, 1 Co at 1.94 Å, 1 Li at 1.98 Å
O ×4 at 0.4876 0.7491 0.0480; neighbours 1 Si at 1.58 Å, 1 Li at 1.86 Å, 1 Co at 1.96 Å
O ×4 at 0.2371 0.7476 0.4059; neighbours 2 Si at 1.60 Å
O ×4 at 0.1939 0.7035 0.7341; neighbours 1 Si at 1.60 Å, 1 Li at 1.90 Å, 1 Co at 1.99 Å
Volume 226.5 Å³ per formula unit, formation energy -4581 kJ/mol

### Li2CoSiO4
Space group Pc (No. 7), 16 atoms in the conventional cell
Cell: a = 4.915 Å, b = 5.322 Å, c = 7.910 Å, β = 128.25 °
Li ×2 at 0.5053 0.6779 0.0009; neighbours 4 O at 1.91–1.98 Å
Li ×2 at 0.7563 0.1569 0.2528; neighbours 4 O at 1.95–2.01 Å
Co ×2 at 0.0125 0.6683 0.5074; neighbours 4 O at 1.96–1.99 Å
Si ×2 at 0.2638 0.8283 0.2528; neighbours 4 O at 1.63 Å
O ×2 at 0.9374 0.6863 0.0357; neighbours 1 Si at 1.64 Å, 1 Co at 1.96 Å, 2 Li at 1.97–2.01 Å
O ×2 at 0.1565 0.1183 0.2535; neighbours 1 Si at 1.63 Å, 2 Li at 1.95–1.97 Å, 1 Co at 1.97 Å
O ×2 at 0.5950 0.8222 0.2519; neighbours 1 Si at 1.63 Å, 2 Li at 1.91–1.95 Å, 1 Co at 1.96 Å
O ×2 at 0.3764 0.6819 0.4697; neighbours 1 Si at 1.64 Å, 2 Li at 1.98–2.01 Å, 1 Co at 1.99 Å
Volume 81.2 Å³ per formula unit, formation energy -1918 kJ/mol

### Li2Co2SiO6
Space group Cmce (No. 64), 44 atoms in the conventional cell
Cell: a = 8.232 Å, b = 4.780 Å, c = 9.676 Å
Li ×8 at 0.7500 0.3943 0.2500; neighbours 4 O at 1.97–2.04 Å
Co ×8 at 0.3353 0.5000 0.5000; neighbours 6 O at 1.88–1.91 Å
Si ×4 at 0.5000 0.5000 0.0000; neighbours 6 O at 1.76–1.81 Å
O ×16 at 0.3395 0.3428 0.8980; neighbours 1 Si at 1.81 Å, 2 Co at 1.90 Å, 2 Li at 1.97–2.04 Å
O ×8 at 0.5000 0.3112 0.5978; neighbours 1 Si at 1.76 Å, 2 Co at 1.88 Å
Volume 95.2 Å³ per formula unit, formation energy -2198 kJ/mol